Relaxed crystal structures (computed, ±3 kJ/mol per atom)

NaCeGa4Se8
Space group Fddd (No. 70), 224 atoms in the conventional cell, origin choice 2
Cell: a = 12.672 Å, b = 20.981 Å, c = 21.018 Å
Na ×16 at 0.1250 0.8781 0.6250; neighbours 8 Se at 3.10–3.24 Å
Ce ×8 at 0.1250 0.1250 0.6250; neighbours 8 Se at 3.09–3.12 Å
Ce ×8 at 0.3750 0.8750 0.3750; neighbours 8 Se at 3.11 Å
Ga ×32 at 0.8743 0.2477 0.5101; neighbours 4 Se at 2.37–2.43 Å
Ga ×32 at 0.8342 0.5003 0.6948; neighbours 4 Se at 2.38–2.43 Å
Se ×32 at 0.2521 0.3375 0.4982; neighbours 2 Ga at 2.41–2.43 Å, 1 Ce at 3.12 Å, 1 Na at 3.20 Å
Se ×32 at 0.4969 0.2516 0.4080; neighbours 2 Ga at 2.37–2.43 Å, 1 Ce at 3.09 Å, 1 Na at 3.10 Å
Se ×32 at 0.9954 0.4129 0.4983; neighbours 2 Ga at 2.42 Å, 1 Ce at 3.11 Å, 1 Na at 3.24 Å
Se ×32 at 0.5154 0.2517 0.5846; neighbours 2 Ga at 2.38–2.43 Å, 1 Na at 3.11 Å, 1 Ce at 3.12 Å
Volume 349.3 Å³ per formula unit, formation energy -1518 kJ/mol

---

CoSbS
Space group Pbca (No. 61), 24 atoms in the conventional cell
Cell: a = 5.814 Å, b = 5.922 Å, c = 11.601 Å
Co ×8 at 0.5136 0.6663 0.3838; neighbours 3 S at 2.28–2.30 Å, 3 Sb at 2.51–2.54 Å
Sb ×8 at 0.6183 0.5505 0.1799; neighbours 1 S at 2.50 Å, 3 Co at 2.51–2.54 Å
S ×8 at 0.1326 0.1895 0.5656; neighbours 3 Co at 2.28–2.30 Å, 1 Sb at 2.50 Å
Volume 49.9 Å³ per formula unit, formation energy -139 kJ/mol

---

Li2V2OF6
Space group P-1 (No. 2), 22 atoms in the conventional cell
Cell: a = 5.371 Å, b = 6.939 Å, c = 8.554 Å, α = 104.93 °, β = 103.05 °, γ = 105.55 °
Li ×2 at 0.5578 0.4535 0.7466; neighbours 4 F at 1.80–1.93 Å
Li ×2 at 0.9453 0.2581 0.6150; neighbours 3 F at 1.84–1.90 Å, 1 O at 1.91 Å
V ×2 at 0.4639 0.9944 0.1799; neighbours 1 O at 1.83 Å, 5 F at 1.86–2.08 Å
V ×2 at 0.0564 0.2077 0.3100; neighbours 1 O at 1.83 Å, 5 F at 1.91–2.07 Å
O ×2 at 0.2446 0.8762 0.6235; neighbours 2 V at 1.83 Å, 1 Li at 1.91 Å
F ×2 at 0.5565 0.2876 0.8774; neighbours 1 Li at 1.80 Å, 1 V at 1.86 Å
F ×2 at 0.8526 0.0591 0.7252; neighbours 1 Li at 1.89 Å, 2 V at 2.01–2.03 Å
F ×2 at 0.2340 0.9264 0.9291; neighbours 3 V at 2.07 Å
F ×2 at 0.6283 0.7446 0.7938; neighbours 1 Li at 1.87 Å, 2 V at 1.97–2.07 Å
F ×2 at 0.8986 0.5132 0.6979; neighbours 2 Li at 1.84–1.93 Å, 1 V at 1.91 Å
F ×2 at 0.2685 0.3164 0.5530; neighbours 2 Li at 1.82–1.90 Å, 1 V at 1.96 Å
Volume 140.7 Å³ per formula unit, formation energy -3185 kJ/mol

Relaxed crystal structures (±1.2 kcal/mol per atom)

Li5Fe6B6O18
Space group Cc (No. 9), 140 atoms in the conventional cell
Cell: a = 15.376 Å, b = 8.924 Å, c = 11.169 Å, β = 115.92 °
Li ×4 at 0.7531 0.2439 0.1687; neighbours 4 O at 1.90–2.02 Å
Li ×4 at 0.1055 0.7572 0.4141; neighbours 4 O at 1.88–2.04 Å
Li ×4 at 0.0889 0.7678 0.6695; neighbours 4 O at 1.87–1.97 Å
Li ×4 at 0.9125 0.7458 0.1562; neighbours 4 O at 1.89–2.04 Å
Li ×4 at 0.9363 0.7433 0.8949; neighbours 4 O at 1.91–2.17 Å
Fe ×4 at 0.0671 0.9055 0.1249; neighbours 5 O at 1.97–2.21 Å
Fe ×4 at 0.9210 0.9093 0.3813; neighbours 5 O at 1.95–2.31 Å
Fe ×4 at 0.7392 0.0916 0.6370; neighbours 5 O at 1.96–2.24 Å
Fe ×4 at 0.6144 0.0908 0.8866; neighbours 5 O at 1.91–2.31 Å
Fe ×4 at 0.9122 0.5842 0.6287; neighbours 5 O at 1.89–2.07 Å
Fe ×4 at 0.7575 0.5658 0.8768; neighbours 5 O at 1.98–2.26 Å
B ×4 at 0.9067 0.0877 0.1323; neighbours 3 O at 1.38 Å
B ×4 at 0.7622 0.0959 0.3774; neighbours 3 O at 1.37–1.39 Å
B ×4 at 0.0711 0.5810 0.1221; neighbours 3 O at 1.37–1.40 Å
B ×4 at 0.9373 0.5781 0.3754; neighbours 3 O at 1.36–1.39 Å
B ×4 at 0.7369 0.5761 0.1274; neighbours 3 O at 1.37–1.40 Å
B ×4 at 0.5894 0.5767 0.3720; neighbours 3 O at 1.35–1.40 Å
O ×4 at 0.1855 0.7947 0.6125; neighbours 1 B at 1.37 Å, 2 Li at 1.87–2.04 Å, 1 Fe at 1.96 Å
O ×4 at 0.8742 0.9535 0.1583; neighbours 1 B at 1.38 Å, 1 Li at 1.95 Å, 2 Fe at 2.02–2.31 Å
O ×4 at 0.6511 0.0934 0.0973; neighbours 1 B at 1.38 Å, 1 Li at 1.95 Å, 2 Fe at 2.06–2.17 Å
O ×4 at 0.9817 0.9092 0.5959; neighbours 1 B at 1.38 Å, 1 Li at 1.95 Å, 2 Fe at 2.05–2.16 Å
O ×4 at 0.0126 0.7022 0.1071; neighbours 1 B at 1.37 Å, 2 Li at 1.89–2.17 Å, 1 Fe at 1.97 Å
O ×4 at 0.1317 0.7968 0.8556; neighbours 1 B at 1.35 Å, 1 Li at 1.90 Å, 1 Fe at 1.91 Å
O ×4 at 0.6876 0.0980 0.4156; neighbours 1 B at 1.39 Å, 1 Li at 1.90 Å, 2 Fe at 1.97–2.24 Å
O ×4 at 0.0183 0.9205 0.9154; neighbours 1 B at 1.38 Å, 1 Li at 1.97 Å, 2 Fe at 2.05–2.13 Å
O ×4 at 0.7883 0.9603 0.3431; neighbours 1 B at 1.38 Å, 2 Fe at 1.95–2.14 Å
O ×4 at 0.9714 0.7127 0.3571; neighbours 1 B at 1.36 Å, 2 Li at 1.91–2.04 Å, 1 Fe at 1.98 Å
O ×4 at 0.8673 0.7773 0.6448; neighbours 1 B at 1.38 Å, 1 Fe at 1.89 Å, 1 Li at 1.90 Å
O ×4 at 0.5477 0.9425 0.1584; neighbours 1 B at 1.40 Å, 1 Li at 1.97 Å, 2 Fe at 1.98–2.31 Å
O ×4 at 0.8176 0.5763 0.1006; neighbours 1 B at 1.40 Å, 2 Fe at 1.97–2.26 Å, 1 Li at 2.00 Å
O ×4 at 0.8062 0.7744 0.8683; neighbours 1 B at 1.37 Å, 2 Li at 1.91–2.02 Å, 1 Fe at 2.02 Å
O ×4 at 0.8752 0.5671 0.4349; neighbours 1 B at 1.39 Å, 2 Fe at 1.99–2.02 Å
O ×4 at 0.4642 0.9475 0.3317; neighbours 1 B at 1.39 Å, 1 Li at 1.96 Å, 2 Fe at 2.07–2.14 Å
O ×4 at 0.7091 0.4454 0.1650; neighbours 1 B at 1.37 Å, 1 Li at 1.92 Å, 2 Fe at 2.06–2.15 Å
O ×4 at 0.6195 0.4402 0.3417; neighbours 1 B at 1.40 Å, 1 Li at 1.88 Å, 2 Fe at 1.98–2.21 Å
Volume 344.6 Å³ per formula unit, formation energy -1799 kcal/mol

CeW2O8
Space group Pbca (No. 61), 88 atoms in the conventional cell
Cell: a = 9.378 Å, b = 14.034 Å, c = 10.165 Å
Ce ×8 at 0.2725 0.3899 0.0344; neighbours 8 O at 2.28–2.40 Å
W ×8 at 0.6964 0.3523 0.1045; neighbours 4 O at 1.77 Å
W ×8 at 0.5117 0.0605 0.2250; neighbours 5 O at 1.76–2.84 Å
O ×8 at 0.2793 0.2277 0.0064; neighbours 1 W at 1.77 Å, 1 Ce at 2.30 Å
O ×8 at 0.7698 0.4679 0.0800; neighbours 2 W at 1.78–2.84 Å, 1 Ce at 2.34 Å
O ×8 at 0.5096 0.3574 0.0782; neighbours 1 W at 1.77 Å, 1 Ce at 2.31 Å
O ×8 at 0.5903 0.1413 0.1074; neighbours 1 W at 1.81 Å, 1 Ce at 2.28 Å
O ×8 at 0.4212 0.9653 0.1465; neighbours 1 W at 1.77 Å, 1 Ce at 2.39 Å
O ×8 at 0.1368 0.0145 0.1598; neighbours 1 W at 1.78 Å, 1 Ce at 2.33 Å
O ×8 at 0.6120 0.6223 0.1759; neighbours 1 W at 1.76 Å, 1 Ce at 2.40 Å
O ×8 at 0.2405 0.3178 0.2328; neighbours 1 W at 1.77 Å, 1 Ce at 2.28 Å
Volume 167.2 Å³ per formula unit, formation energy -654 kcal/mol

Ba5P9
Space group Fdd2 (No. 43), 112 atoms in the conventional cell
Cell: a = 15.540 Å, b = 18.843 Å, c = 10.222 Å
Ba ×16 at 0.5160 0.3164 0.8197; neighbours 12 P at 3.25–3.96 Å, 9 Ba at 4.06–5.31 Å
Ba ×8 at 0.2500 0.2500 0.8395; neighbours 11 P at 3.33–3.95 Å, 8 Ba at 4.19–4.66 Å
Ba ×16 at 0.0151 0.3912 0.7261; neighbours 8 P at 3.11–3.59 Å, 10 Ba at 4.06–5.31 Å
P ×16 at 0.2895 0.0751 0.7478; neighbours 2 P at 2.18–2.19 Å, 5 Ba at 3.11–3.48 Å
P ×16 at 0.8643 0.2794 0.6093; neighbours 2 P at 2.20 Å, 5 Ba at 3.31–3.85 Å
P ×16 at 0.1058 0.2607 0.5985; neighbours 1 P at 2.18 Å, 6 Ba at 3.12–3.34 Å
P ×8 at 0.0000 0.0000 0.9758; neighbours 2 P at 2.21 Å, 7 Ba at 3.29–3.96 Å
P ×16 at 0.1001 0.3250 0.0291; neighbours 2 P at 2.19 Å, 6 Ba at 3.25–3.86 Å
Volume 374.2 Å³ per formula unit, formation energy -321 kcal/mol

Ti3NbAl2C2
Space group P3m1 (No. 156), 8 atoms in the conventional cell
Cell: a = 3.058 Å, c = 13.741 Å
Ti ×1 at 0.0000 0.0000 0.5872; neighbours 3 C at 2.10 Å, 3 Al at 2.87 Å, 3 Nb at 2.99 Å, 6 Ti at 3.06 Å
Ti ×1 at 0.0000 0.0000 0.9156; neighbours 3 C at 2.11 Å, 3 Al at 2.86 Å, 9 Ti at 2.90–3.06 Å
Ti ×1 at 0.3333 0.6667 0.0832; neighbours 3 C at 2.11 Å, 3 Al at 2.86 Å, 9 Ti at 2.90–3.06 Å
Nb ×1 at 0.3333 0.6667 0.4114; neighbours 3 C at 2.18 Å, 3 Al at 2.87 Å, 3 Ti at 2.99 Å, 6 Nb at 3.06 Å
Al ×1 at 0.3333 0.6667 0.7516; neighbours 6 Ti at 2.86 Å
Al ×1 at 0.0000 0.0000 0.2471; neighbours 3 Ti at 2.86 Å, 3 Nb at 2.87 Å
C ×1 at 0.6667 0.3333 0.5046; neighbours 3 Ti at 2.10 Å, 3 Nb at 2.18 Å
C ×1 at 0.6667 0.3333 0.9992; neighbours 6 Ti at 2.11 Å
Volume 111.3 Å³ per formula unit, formation energy -134 kcal/mol

Be22W
Space group Fd-3m (No. 227), 184 atoms in the conventional cell, origin choice 2
Cell: a = 11.536 Å
Be ×16 at 0.2500 0.0000 0.7500; neighbours 12 Be at 2.04–2.25 Å
Be ×16 at 0.2500 0.5000 0.7500; neighbours 2 W at 2.50 Å
Be ×48 at 0.6250 0.1250 0.2597; neighbours 12 Be at 2.04–2.29 Å
Be ×96 at 0.9262 0.5598 0.6902; neighbours 9 Be at 2.13–2.35 Å, 1 W at 2.53 Å
W ×8 at 0.1250 0.6250 0.6250; neighbours 16 Be at 2.50–2.53 Å
Volume 191.9 Å³ per formula unit, formation energy -22 kcal/mol

NaLaYSbO6
Space group F-43m (No. 216), 40 atoms in the conventional cell
Cell: a = 8.202 Å
Na ×4 at 0.7500 0.7500 0.2500; neighbours 12 O at 2.90 Å
La ×4 at 0.2500 0.7500 0.2500; neighbours 12 O at 2.90 Å
Y ×4 at 0.0000 0.0000 0.0000; neighbours 6 O at 2.16 Å
Sb ×4 at 0.5000 0.5000 0.5000; neighbours 6 O at 1.94 Å
O ×24 at 0.2630 0.5000 0.5000; neighbours 1 Sb at 1.94 Å, 1 Y at 2.16 Å, 2 Na at 2.90 Å, 2 La at 2.90 Å
Volume 137.9 Å³ per formula unit, formation energy -638 kcal/mol